Crystal structures of Na6MgMo2N2O6 (calculated, machine-learned potential, ±7 meV/atom)

A) Pm, 250.0 Å³ per formula unit, relative energy 49 meV/atom
   Na: 1 N at 2.24–2.40 Å, 3 O at 2.17–2.60 Å
   Mg: 4 O at 1.99–2.26 Å, 1 N at 2.16 Å
   Mo: 1 N at 1.70–1.78 Å, 3 O at 1.82–2.04 Å
   N: 1 Mo at 1.70–1.78 Å, 3 Na at 2.24–2.40 Å, 0 to 1 Mg at 2.16 Å
   O: 0 to 1 Mg at 1.99–2.26 Å, 1 Mo at 1.82–2.04 Å, 3 Na at 2.17–2.60 Å

B) P1, 255.9 Å³ per formula unit, relative energy 29 meV/atom
   Na: 3 to 4 O at 2.26–2.58 Å, 1 to 2 N at 2.23–3.07 Å
   Mg: 3 O at 1.96–1.98 Å, 1 N at 2.12 Å
   Mo: 1 N at 1.72–1.79 Å, 3 O at 1.82–2.00 Å
   N: 1 Mo at 1.72–1.79 Å, 3 to 4 Na at 2.23–3.07 Å, 0 to 1 Mg at 2.12 Å
   O: 1 Mo at 1.82–2.00 Å, 3 to 4 Na at 2.26–2.58 Å, 0 to 1 Mg at 1.96–1.98 Å

C) P1, 250.1 Å³ per formula unit, relative energy 0 meV/atom
   Na: 3 to 4 O at 2.17–2.98 Å, 1 N at 2.31–2.53 Å
   Mg: 4 O at 2.04–2.07 Å, 1 N at 2.14 Å
   Mo: 1 N at 1.72–1.76 Å, 3 O at 1.83–1.99 Å
   N: 1 Mo at 1.72–1.76 Å, 3 Na at 2.31–2.53 Å, 0 to 1 Mg at 2.14 Å
   O: 1 Mo at 1.83–1.99 Å, 0 to 1 Mg at 2.04–2.07 Å, 3 to 4 Na at 2.17–2.98 Å